Crystal structures of Li3VN2 (calculated, ±0.9 kcal/mol)

1) Ia-3, 54.4 Å³ per formula unit, relative energy 0.0 kcal/mol; a = 9.548 Å
   Li: 4 N at 2.05–2.19 Å
   V: 4 N at 1.93–1.98 Å
   N: 2 V at 1.93–1.98 Å, 6 Li at 2.05–2.19 Å
2) P-1, 59.2 Å³ per formula unit, relative energy 0.9 kcal/mol; a = 6.715 Å, b = 6.859 Å, c = 6.992 Å, α = 62.5 °, β = 62.0 °, γ = 60.9 °
   Li: 3 N at 1.94–2.12 Å
   V: 3 N at 1.76–2.07 Å, 2 V at 2.49–2.67 Å
   N: 1 to 2 V at 1.76–2.07 Å, 4 to 5 Li at 1.94–2.12 Å